Crystal structures (calculated, ±0.05 eV per atom)

### MgCu2Ti2O8
Space group P2_1/c (No. 14), 52 atoms in the conventional cell
Cell: a = 6.090 Å, b = 8.432 Å, c = 12.271 Å, β = 95.67 °
Mg ×4 at 0.1486 0.1844 0.5566
Ti ×4 at 0.0087 0.4270 0.3265
Ti ×4 at 0.6645 0.0817 0.6244
Cu ×4 at 0.6950 0.1892 0.3841
Cu ×4 at 0.4332 0.0525 0.1412
O ×4 at 0.9807 0.2480 0.9167
O ×4 at 0.7207 0.9960 0.1505
O ×4 at 0.2660 0.5288 0.0187
O ×4 at 0.1425 0.0975 0.1210
O ×4 at 0.5734 0.8883 0.6636
O ×4 at 0.3441 0.8662 0.2037
O ×4 at 0.0353 0.6067 0.8271
O ×4 at 0.4773 0.2504 0.0856
Volume 156.7 Å³ per formula unit, formation energy -27.58 eV per formula unit

### Cs2VS5O
Space group P2_1/c (No. 14), 36 atoms in the conventional cell
Cell: a = 7.349 Å, b = 10.321 Å, c = 13.698 Å, β = 110.78 °
Cs ×4 at 0.5099 0.9733 0.7661
Cs ×4 at 0.0282 0.2616 0.4240
V ×4 at 0.2390 0.6999 0.8810
S ×4 at 0.3521 0.0060 0.4532
S ×4 at 0.5418 0.2224 0.9612
S ×4 at 0.0189 0.0532 0.7077
S ×4 at 0.7390 0.0866 0.0488
S ×4 at 0.0919 0.2428 0.6909
O ×4 at 0.3316 0.7215 0.7912
Volume 242.8 Å³ per formula unit, formation energy -10.86 eV per formula unit

### YbPrS3
Space group Cmcm (No. 63), 20 atoms in the conventional cell
Cell: a = 3.864 Å, b = 12.531 Å, c = 9.399 Å
Yb ×4 at 0.5000 0.0000 0.5000
Pr ×4 at 0.5000 0.2528 0.2500
S ×8 at 0.5000 0.3572 0.5631
S ×4 at 0.0000 0.4120 0.2500
Volume 113.8 Å³ per formula unit, formation energy -11.36 eV per formula unit

### CoAlO3
Space group Pna2_1 (No. 33), 20 atoms in the conventional cell
Cell: a = 4.949 Å, b = 4.804 Å, c = 6.904 Å
Al ×4 at 0.4688 0.5005 0.2922
Co ×4 at 0.0387 0.4999 0.5042
O ×4 at 0.9012 0.1387 0.5543
O ×4 at 0.7503 0.6992 0.3982
O ×4 at 0.8903 0.6430 0.7511
Volume 41.0 Å³ per formula unit, formation energy -11.48 eV per formula unit

### Li9Co5Mn2O16
Space group Cm (No. 8), 64 atoms in the conventional cell
Cell: a = 20.482 Å, b = 2.814 Å, c = 9.754 Å, β = 113.54 °
Li ×2 at 0.1243 0.5000 0.1901
Li ×2 at 0.3884 0.5000 0.5774
Li ×2 at 0.1120 0.0000 0.9114
Li ×2 at 0.1217 0.0000 0.4377
Li ×2 at 0.3797 0.0000 0.8065
Li ×2 at 0.1134 0.5000 0.6778
Li ×2 at 0.3783 0.5000 0.0730
Li ×2 at 0.3787 0.0000 0.3228
Li ×2 at 0.0022 0.5000 0.7419
Mn ×2 at 0.4986 0.5000 0.9931
Mn ×2 at 0.2485 0.0000 0.8736
Co ×2 at 0.2513 0.0000 0.3765
Co ×2 at 0.2492 0.5000 0.1263
Co ×2 at 0.0001 0.0000 0.5036
Co ×2 at 0.0002 0.5000 0.2517
Co ×2 at 0.2514 0.5000 0.6248
O ×2 at 0.0569 0.5000 0.9766
O ×2 at 0.3037 0.5000 0.3342
O ×2 at 0.0601 0.0000 0.7055
O ×2 at 0.0553 0.0000 0.2150
O ×2 at 0.3050 0.0000 0.5885
O ×2 at 0.0545 0.5000 0.4594
O ×2 at 0.3044 0.5000 0.8419
O ×2 at 0.3037 0.0000 0.0844
O ×2 at 0.1977 0.5000 0.4162
O ×2 at 0.4406 0.5000 0.8011
O ×2 at 0.1968 0.0000 0.1652
O ×2 at 0.1970 0.0000 0.6637
O ×2 at 0.4446 0.0000 0.0385
O ×2 at 0.1942 0.5000 0.9100
O ×2 at 0.4450 0.5000 0.2846
O ×2 at 0.4429 0.0000 0.5272
Volume 257.7 Å³ per formula unit, formation energy -60.12 eV per formula unit

### ZnH2C2O4
Space group P2_1/c (No. 14), 108 atoms in the conventional cell
Cell: a = 11.288 Å, b = 9.815 Å, c = 18.123 Å, β = 127.22 °
Zn ×4 at 0.6248 0.5755 0.3682
Zn ×4 at 0.5712 0.8889 0.3124
Zn ×2 at 0.0000 0.0000 0.0000
Zn ×2 at 0.5000 0.5000 0.5000
H ×4 at 0.0021 0.2052 0.5048
H ×4 at 0.8039 0.9597 0.2756
H ×4 at 0.5085 0.2460 0.8731
H ×4 at 0.2550 0.7020 0.7407
H ×4 at 0.7652 0.1700 0.0774
H ×4 at 0.5288 0.8980 0.4630
C ×4 at 0.5002 0.3297 0.8303
C ×4 at 0.6939 0.5154 0.7119
C ×4 at 0.5313 0.7119 0.9534
C ×4 at 0.8781 0.7773 0.4477
C ×4 at 0.7734 0.3943 0.5314
C ×4 at 0.2307 0.8678 0.1858
O ×4 at 0.3437 0.9146 0.1944
O ×4 at 0.3182 0.5054 0.3597
O ×4 at 0.4387 0.1971 0.2457
O ×4 at 0.1637 0.3464 0.5614
O ×4 at 0.3381 0.5277 0.5225
O ×4 at 0.7961 0.6224 0.9078
O ×4 at 0.4494 0.9423 0.6314
O ×4 at 0.8856 0.1151 0.0348
O ×4 at 0.4116 0.0102 0.7812
O ×4 at 0.5219 0.7903 0.0032
O ×4 at 0.0988 0.8927 0.1223
O ×4 at 0.5425 0.7534 0.3900
Volume 133.2 Å³ per formula unit, formation energy -10.53 eV per formula unit

---

Crystal structures (±3 kJ/mol per atom)

### Ag14MgPb6O18
Space group P1 (No. 1), 39 atoms in the conventional cell
Cell: a = 8.563 Å, b = 8.597 Å, c = 8.890 Å, α = 72.64 °, β = 75.90 °, γ = 73.89 °
Mg ×1 at 0.8629 0.9432 0.2874
Ag ×1 at 0.6076 0.2207 0.1691
Ag ×1 at 0.8360 0.3423 0.8203
Ag ×1 at 0.9862 0.5206 0.4947
Ag ×1 at 0.4719 0.0320 0.4949
Ag ×1 at 0.9173 0.8912 0.9310
Ag ×1 at 0.7349 0.7530 0.7539
Ag ×1 at 0.5772 0.6226 0.5372
Ag ×1 at 0.4056 0.4658 0.3820
Ag ×1 at 0.2282 0.2611 0.2495
Ag ×1 at 0.1463 0.0820 0.0463
Ag ×1 at 0.5052 0.5274 0.9569
Ag ×1 at 0.1710 0.6828 0.1488
Ag ×1 at 0.3261 0.8575 0.8135
Ag ×1 at 0.1534 0.1891 0.6490
Pb ×1 at 0.8091 0.1816 0.5077
Pb ×1 at 0.8484 0.4937 0.1617
Pb ×1 at 0.4985 0.1900 0.8144
Pb ×1 at 0.5123 0.8498 0.1551
Pb ×1 at 0.1733 0.5192 0.8119
Pb ×1 at 0.1407 0.8565 0.4943
O ×1 at 0.8257 0.1960 0.2575
O ×1 at 0.7966 0.4437 0.4492
O ×1 at 0.4525 0.1450 0.0685
O ×1 at 0.7696 0.1506 0.7651
O ×1 at 0.7687 0.8446 0.1705
O ×1 at 0.8667 0.9099 0.5220
O ×1 at 0.9154 0.5282 0.8672
O ×1 at 0.5412 0.2172 0.5547
O ×1 at 0.5797 0.5484 0.1580
O ×1 at 0.0825 0.1269 0.4696
O ×1 at 0.4445 0.4629 0.7656
O ×1 at 0.1934 0.4889 0.0509
O ×1 at 0.3976 0.8513 0.4359
O ×1 at 0.2260 0.2491 0.8275
O ×1 at 0.1071 0.8838 0.2524
O ×1 at 0.1829 0.5846 0.5475
O ×1 at 0.5191 0.9245 0.8661
O ×1 at 0.1302 0.7956 0.7541
Volume 590.8 Å³ per formula unit, formation energy -2340 kJ/mol

---

### Tl2Ba2Ca3V4O12
Space group I4/mmm (No. 139), 46 atoms in the conventional cell
Cell: a = 3.852 Å, c = 44.412 Å
Ba ×4 at 0.0000 0.0000 0.1719
Ca ×4 at 0.0000 0.0000 0.0734
Ca ×2 at 0.5000 0.5000 0.5000
Tl ×4 at 0.5000 0.5000 0.2243
V ×4 at 0.5000 0.5000 0.0283
V ×4 at 0.0000 0.0000 0.3862
O ×8 at 0.0000 0.5000 0.3969
O ×8 at 0.5000 0.0000 0.0336
O ×4 at 0.0000 0.0000 0.2263
O ×4 at 0.0000 0.0000 0.3480
Volume 329.4 Å³ per formula unit, formation energy -5350 kJ/mol